## Relaxed crystal structures (calculated, machine-learned potential, ±0.05 eV/atom)

Na2VO4
Space group P2_1/c (No. 14), 56 atoms in the conventional cell
Cell: a = 8.574 Å, b = 8.556 Å, c = 10.660 Å, β = 103.04 °
Na ×4 at 0.2353 0.4604 0.9457; neighbours 7 O at 2.28–2.99 Å
Na ×4 at 0.1661 0.7274 0.6517; neighbours 6 O at 2.35–2.61 Å
Na ×4 at 0.4544 0.8182 0.9933; neighbours 5 O at 2.22–2.65 Å
Na ×4 at 0.1643 0.3174 0.6436; neighbours 6 O at 2.37–2.66 Å
V ×4 at 0.4624 0.0235 0.7072; neighbours 4 O at 1.68–1.84 Å
V ×4 at 0.1630 0.0318 0.8519; neighbours 5 O at 1.66–1.90 Å
O ×4 at 0.6644 0.0178 0.7483; neighbours 1 V at 1.69 Å, 3 Na at 2.38–2.46 Å
O ×4 at 0.4006 0.1860 0.6227; neighbours 1 V at 1.68 Å, 3 Na at 2.25–2.44 Å
O ×4 at 0.3850 0.8729 0.6104; neighbours 1 V at 1.69 Å, 3 Na at 2.22–2.40 Å
O ×4 at 0.3803 0.0251 0.8525; neighbours 2 V at 1.84–1.86 Å, 2 Na at 2.32–2.34 Å
O ×4 at 0.9686 0.0219 0.7251; neighbours 1 O at 1.48 Å, 1 V at 1.90 Å, 3 Na at 2.28–2.65 Å
O ×4 at 0.1442 0.8810 0.9456; neighbours 1 V at 1.66 Å, 3 Na at 2.35–2.66 Å
O ×4 at 0.1352 0.2030 0.9176; neighbours 1 V at 1.66 Å, 3 Na at 2.36–2.53 Å
O ×4 at 0.8882 0.5143 0.8307; neighbours 1 O at 1.48 Å, 1 V at 1.90 Å, 4 Na at 2.51–2.99 Å
Volume 95.2 Å³ per formula unit, formation energy −2.142 eV/atom

SmBiV2O8
Space group I-4m2 (No. 119), 24 atoms in the conventional cell
Cell: a = 7.264 Å, c = 6.381 Å
Sm ×2 at 0.0000 0.5000 0.7500; neighbours 8 O at 2.36–2.47 Å
V ×2 at 0.5000 0.0000 0.7500; neighbours 4 O at 1.71 Å
V ×2 at 0.0000 0.0000 0.0000; neighbours 4 O at 1.71 Å
Bi ×2 at 0.5000 0.5000 0.0000; neighbours 8 O at 2.37–2.49 Å
O ×8 at 0.3196 0.0000 0.5773; neighbours 1 V at 1.71 Å, 1 Bi at 2.37 Å, 1 Sm at 2.47 Å
O ×8 at 0.5000 0.3174 0.3297; neighbours 1 V at 1.71 Å, 1 Sm at 2.36 Å, 1 Bi at 2.49 Å
Volume 168.3 Å³ per formula unit, formation energy −2.556 eV/atom
Same arrangement of atoms: CaCeV2O8, PbThV2O8, EuBiV2O8

PrBi3Ru4O14
Space group R-3m (No. 166), 66 atoms in the conventional cell
Cell: a = 7.253 Å, c = 17.851 Å
Pr ×3 at 0.0000 0.0000 0.5000; neighbours 8 O at 2.23–2.53 Å
Bi ×9 at 0.8333 0.6667 0.6667; neighbours 8 O at 2.22–2.53 Å
Ru ×3 at 0.6667 0.3333 0.3333; neighbours 6 O at 1.98 Å
Ru ×9 at 0.5000 0.0000 0.5000; neighbours 6 O at 1.99 Å
O ×6 at 0.0000 0.0000 0.6252; neighbours 3 Bi at 2.22 Å, 1 Pr at 2.23 Å
O ×18 at 0.9367 0.4683 0.3905; neighbours 2 Ru at 1.98 Å, 2 Bi at 2.53 Å
O ×18 at 0.3956 0.1978 0.5277; neighbours 2 Ru at 1.99 Å, 1 Bi at 2.51 Å, 1 Pr at 2.53 Å
Volume 271.1 Å³ per formula unit, formation energy −1.406 eV/atom
Same arrangement of atoms: Nd3HoZr4O14, LaY3Ti4O14, La3YTi4O14, DyBi3Ru4O14

Li3Fe4P6O24
Space group P1 (No. 1), 37 atoms in the conventional cell
Cell: a = 6.298 Å, b = 7.967 Å, c = 8.876 Å, α = 93.33 °, β = 106.95 °, γ = 105.32 °
Li ×1 at 0.7266 0.7335 0.2293; neighbours 5 O at 1.94–2.14 Å
Li ×1 at 0.9975 0.5001 0.4986; neighbours 6 O at 2.09–2.26 Å
Li ×1 at 0.2734 0.2665 0.7706; neighbours 5 O at 1.93–2.14 Å
Fe ×1 at 0.1169 0.3553 0.0487; neighbours 6 O at 1.92–2.16 Å
Fe ×1 at 0.6333 0.0642 0.3741; neighbours 6 O at 1.87–2.24 Å
Fe ×1 at 0.3666 0.9357 0.6259; neighbours 6 O at 1.87–2.24 Å
Fe ×1 at 0.8834 0.6447 0.9514; neighbours 6 O at 1.92–2.16 Å
P ×1 at 0.6401 0.3545 0.1391; neighbours 4 O at 1.49–1.58 Å
P ×1 at 0.2441 0.7009 0.2919; neighbours 4 O at 1.53–1.56 Å
P ×1 at 0.1151 0.1235 0.3241; neighbours 4 O at 1.50–1.60 Å
P ×1 at 0.8849 0.8765 0.6760; neighbours 4 O at 1.50–1.59 Å
P ×1 at 0.7560 0.2990 0.7082; neighbours 4 O at 1.53–1.56 Å
P ×1 at 0.3602 0.6454 0.8610; neighbours 4 O at 1.49–1.58 Å
O ×1 at 0.8102 0.3935 0.0365; neighbours 1 P at 1.58 Å, 2 Fe at 2.01–2.16 Å
O ×1 at 0.3987 0.3352 0.0174; neighbours 1 P at 1.55 Å, 1 Fe at 1.92 Å, 1 Li at 2.08 Å
O ×1 at 0.6288 0.1742 0.1930; neighbours 1 P at 1.53 Å, 1 Fe at 1.87 Å
O ×1 at 0.4741 0.8154 0.2804; neighbours 1 P at 1.53 Å, 1 Fe at 1.97 Å, 1 Li at 2.02 Å
O ×1 at 0.0385 0.7439 0.1739; neighbours 1 P at 1.54 Å, 1 Fe at 1.94 Å, 1 Li at 2.14 Å
O ×1 at 0.0944 0.1499 0.1548; neighbours 1 P at 1.50 Å, 1 Fe at 1.93 Å
O ×1 at 0.7191 0.4982 0.2764; neighbours 1 P at 1.49 Å, 2 Li at 1.94–2.22 Å
O ×1 at 0.9035 0.9972 0.3470; neighbours 1 P at 1.52 Å, 1 Fe at 1.99 Å, 1 Li at 2.14 Å
O ×1 at 0.2347 0.5055 0.2537; neighbours 1 P at 1.56 Å, 1 Fe at 1.95 Å
O ×1 at 0.3276 0.0631 0.4054; neighbours 1 P at 1.54 Å, 2 Fe at 2.02–2.24 Å
O ×1 at 0.8595 0.6912 0.5830; neighbours 1 P at 1.59 Å, 1 Li at 2.14 Å
O ×1 at 0.2232 0.7254 0.4594; neighbours 1 P at 1.54 Å, 1 Fe at 1.99 Å, 1 Li at 2.09 Å
O ×1 at 0.7766 0.2748 0.5406; neighbours 1 P at 1.54 Å, 1 Fe at 1.99 Å, 1 Li at 2.09 Å
O ×1 at 0.1399 0.3087 0.4170; neighbours 1 P at 1.60 Å, 1 Li at 2.15 Å
O ×1 at 0.6725 0.9370 0.5947; neighbours 1 P at 1.54 Å, 2 Fe at 2.02–2.24 Å
O ×1 at 0.7656 0.4945 0.7465; neighbours 1 P at 1.56 Å, 1 Fe at 1.94 Å
O ×1 at 0.0966 0.0027 0.6531; neighbours 1 P at 1.52 Å, 1 Fe at 1.99 Å, 1 Li at 2.14 Å
O ×1 at 0.2816 0.5017 0.7238; neighbours 1 P at 1.49 Å, 2 Li at 1.93–2.26 Å
O ×1 at 0.9057 0.8500 0.8453; neighbours 1 P at 1.50 Å, 1 Fe at 1.93 Å
O ×1 at 0.9617 0.2561 0.8261; neighbours 1 P at 1.54 Å, 1 Fe at 1.94 Å, 1 Li at 2.14 Å
O ×1 at 0.5260 0.1846 0.7197; neighbours 1 P at 1.53 Å, 1 Fe at 1.98 Å, 1 Li at 2.02 Å
O ×1 at 0.3715 0.8257 0.8070; neighbours 1 P at 1.53 Å, 1 Fe at 1.87 Å
O ×1 at 0.6017 0.6650 0.9828; neighbours 1 P at 1.55 Å, 1 Fe at 1.92 Å, 1 Li at 2.08 Å
O ×1 at 0.1900 0.6065 0.9636; neighbours 1 P at 1.58 Å, 2 Fe at 2.01–2.16 Å
Volume 406.5 Å³ per formula unit, formation energy −2.122 eV/atom

KCdGeAs2
Space group P-1 (No. 2), 20 atoms in the conventional cell
Cell: a = 7.944 Å, b = 8.363 Å, c = 8.668 Å, α = 71.10 °, β = 75.32 °, γ = 73.66 °
K ×2 at 0.4574 0.7693 0.3231; neighbours 7 As at 3.28–3.81 Å, 4 K at 3.63–4.53 Å, 4 Cd at 3.87–4.32 Å, 1 Ge at 3.89 Å
K ×2 at 0.4399 0.8042 0.8109; neighbours 7 As at 3.30–3.62 Å, 4 K at 3.63–5.06 Å, 3 Cd at 3.77–4.18 Å, 2 Ge at 3.84–3.90 Å
Cd ×2 at 0.9939 0.8983 0.6849; neighbours 4 As at 2.65–2.87 Å, 2 Cd at 3.06–3.09 Å, 1 Ge at 3.06 Å, 3 K at 3.77–4.32 Å
Cd ×2 at 0.9737 0.8279 0.1673; neighbours 3 As at 2.64–2.73 Å, 2 Cd at 3.06–3.39 Å, 4 K at 3.83–4.24 Å
Ge ×2 at 0.9533 0.5853 0.5994; neighbours 1 Ge at 2.43 Å, 3 As at 2.45–2.48 Å, 1 Cd at 3.06 Å
Ge ×2 at 0.1599 0.4484 0.9739; neighbours 1 Ge at 2.42 Å, 3 As at 2.44–2.47 Å, 3 K at 3.84–3.90 Å
As ×2 at 0.7898 0.8732 0.4672; neighbours 1 Ge at 2.45 Å, 3 Cd at 2.72–2.87 Å, 4 K at 3.41–3.81 Å
As ×2 at 0.7709 0.4085 0.3209; neighbours 2 Ge at 2.44–2.48 Å, 1 Cd at 2.72 Å, 3 K at 3.28–3.35 Å
As ×2 at 0.7576 0.8712 0.9639; neighbours 1 Ge at 2.47 Å, 2 Cd at 2.64 Å, 4 K at 3.38–3.62 Å
As ×2 at 0.7493 0.4432 0.8331; neighbours 2 Ge at 2.45–2.47 Å, 1 Cd at 2.68 Å, 3 K at 3.30–3.47 Å
Volume 128.6 Å³ per formula unit, formation energy −0.356 eV/atom

Ca5Ti8S16
Space group C2/m (No. 12), 58 atoms in the conventional cell
Cell: a = 12.194 Å, b = 7.122 Å, c = 13.190 Å, β = 91.75 °
Ca ×2 at 0.5000 0.5000 0.5000; neighbours 6 S at 2.72–2.81 Å
Ca ×2 at 0.5000 0.5000 0.0000; neighbours 6 S at 2.77–2.80 Å
Ca ×2 at 0.5000 0.0000 0.0000; neighbours 6 S at 2.77–2.85 Å
Ca ×4 at 0.2500 0.7500 0.5000; neighbours 6 S at 2.74–2.78 Å
Ti ×4 at 0.0199 0.0000 0.7501; neighbours 6 S at 2.43–2.62 Å
Ti ×4 at 0.5106 0.0000 0.7455; neighbours 6 S at 2.45–2.52 Å
Ti ×8 at 0.2434 0.7586 0.7571; neighbours 6 S at 2.42–2.64 Å
S ×4 at 0.1649 0.0000 0.3561; neighbours 3 Ti at 2.62–2.64 Å, 3 Ca at 2.78–2.81 Å
S ×4 at 0.1764 0.0000 0.8690; neighbours 3 Ti at 2.42 Å, 1 Ca at 2.80 Å
S ×4 at 0.6686 0.0000 0.3552; neighbours 3 Ti at 2.52 Å, 2 Ca at 2.77 Å
S ×4 at 0.6730 0.0000 0.8594; neighbours 3 Ti at 2.45 Å, 1 Ca at 2.85 Å
S ×8 at 0.4148 0.7510 0.3634; neighbours 3 Ti at 2.46–2.48 Å, 2 Ca at 2.72–2.74 Å
S ×8 at 0.4256 0.7497 0.8524; neighbours 3 Ti at 2.52 Å, 2 Ca at 2.77 Å
Volume 572.4 Å³ per formula unit, formation energy −1.769 eV/atom